## Crystal structure (calculated, machine-learned potential, ±0.05 eV/atom)

### LiPb2Al2H4O4F6
Space group P-1 (No. 2), 19 atoms in the conventional cell
Cell: a = 5.011 Å, b = 5.851 Å, c = 7.640 Å, α = 111.53 °, β = 99.88 °, γ = 94.46 °
Li ×1 at 0.0000 0.5000 0.0000; neighbours 4 F at 1.98–2.08 Å, 2 O at 2.17 Å
Al ×2 at 0.1562 0.2022 0.1692; neighbours 3 F at 1.79–1.82 Å, 3 O at 1.89–1.92 Å
H ×2 at 0.6580 0.1755 0.0136; neighbours 1 O at 0.97 Å
H ×2 at 0.8625 0.2409 0.3878; neighbours 1 O at 0.97 Å
Pb ×2 at 0.6491 0.7784 0.3683; neighbours 2 O at 2.40–2.63 Å, 5 F at 2.61–2.91 Å
O ×2 at 0.8278 0.1341 0.9748; neighbours 1 H at 0.97 Å, 2 Al at 1.89–1.92 Å, 1 Li at 2.17 Å
O ×2 at 0.9933 0.1279 0.3515; neighbours 1 H at 0.97 Å, 1 Al at 1.89 Å, 2 Pb at 2.40–2.63 Å
F ×2 at 0.4832 0.2709 0.3306; neighbours 1 Al at 1.79 Å, 2 Pb at 2.61–2.91 Å
F ×2 at 0.3243 0.3007 0.0108; neighbours 1 Al at 1.81 Å, 1 Li at 2.08 Å, 1 Pb at 2.79 Å
F ×2 at 0.0956 0.5223 0.2686; neighbours 1 Al at 1.82 Å, 1 Li at 1.98 Å, 2 Pb at 2.85–2.88 Å
Volume 202.8 Å³ per formula unit, formation energy -2.332 eV/atom

---

## Crystal structures (±3 kJ/mol per atom)

TlHoO2
Space group R-3m (No. 166), 12 atoms in the conventional cell
Cell: a = 3.455 Å, c = 19.213 Å
Ho ×3 at 0.6667 0.3333 0.8333; neighbours 6 O at 2.28 Å
Tl ×3 at 0.0000 0.0000 0.0000; neighbours 6 O at 2.90 Å
O ×6 at 0.0000 0.0000 0.7759; neighbours 3 Ho at 2.28 Å, 3 Tl at 2.90 Å
Volume 66.2 Å³ per formula unit, formation energy -991 kJ/mol
Same arrangement of atoms: KErO2, RbSmS2, TlErO2, RbHoSe2

CsKMg6O7
Space group P1 (No. 1), 15 atoms in the conventional cell
Cell: a = 5.832 Å, b = 5.985 Å, c = 6.093 Å, α = 90.64 °, β = 94.81 °, γ = 93.94 °
Cs ×1 at 0.7796 0.9548 0.6506; neighbours 12 O at 3.01–4.06 Å
K ×1 at 0.0484 0.1611 0.1091; neighbours 6 O at 2.44–3.44 Å
Mg ×1 at 0.7036 0.4983 0.0282; neighbours 4 O at 1.98–1.99 Å
Mg ×1 at 0.7280 0.4688 0.4665; neighbours 4 O at 1.92–2.06 Å
Mg ×1 at 0.2437 0.6592 0.8026; neighbours 4 O at 1.96–2.20 Å
Mg ×1 at 0.2190 0.6560 0.3152; neighbours 4 O at 1.96–2.09 Å
Mg ×1 at 0.3009 0.2064 0.6334; neighbours 4 O at 1.95–2.18 Å
Mg ×1 at 0.4837 0.9867 0.1713; neighbours 4 O at 1.87–2.00 Å
O ×1 at 0.5661 0.6808 0.2496; neighbours 4 Mg at 1.98–2.09 Å, 1 Cs at 3.05 Å
O ×1 at 0.5373 0.4661 0.7291; neighbours 4 Mg at 1.99–2.20 Å, 2 Cs at 3.22–3.50 Å
O ×1 at 0.6779 0.2451 0.2364; neighbours 3 Mg at 1.87–1.99 Å, 1 K at 2.44 Å, 2 Cs at 3.12–4.06 Å
O ×1 at 0.0363 0.5901 0.0341; neighbours 3 Mg at 1.96–1.98 Å, 2 K at 2.62–3.44 Å, 1 Cs at 3.53 Å
O ×1 at 0.0757 0.4733 0.5491; neighbours 4 Mg at 2.01–2.18 Å, 1 K at 3.24 Å, 2 Cs at 3.53 Å
O ×1 at 0.3372 0.9801 0.8693; neighbours 3 Mg at 1.96–1.99 Å, 1 K at 2.60 Å, 2 Cs at 3.01–3.40 Å
O ×1 at 0.2626 0.9733 0.4055; neighbours 3 Mg at 1.95–2.00 Å, 1 K at 2.44 Å, 2 Cs at 3.26–3.29 Å
Volume 211.4 Å³ per formula unit, formation energy -3605 kJ/mol

BaCu3InSe4
Space group P-43m (No. 215), 9 atoms in the conventional cell
Cell: a = 6.296 Å
Ba ×1 at 0.5000 0.5000 0.5000; neighbours 4 Se at 2.97 Å
In ×1 at 0.0000 0.0000 0.0000; neighbours 4 Se at 2.49 Å
Cu ×3 at 0.0000 0.5000 0.0000; neighbours 4 Se at 2.66 Å
Se ×4 at 0.2280 0.2280 0.2280; neighbours 1 In at 2.49 Å, 3 Cu at 2.66 Å, 1 Ba at 2.97 Å
Volume 249.6 Å³ per formula unit, formation energy -522 kJ/mol
Same arrangement of atoms: MgCu3CrSe4, NaCu3GeSe4, ZnCu3InSe4, RbCu3MnSe4